# Relaxed crystal structures (computed, ±0.03 eV/atom)

Li4Ni3BiO8
Space group C2/c (No. 15), 64 atoms in the conventional cell
Cell: a = 10.252 Å, b = 5.997 Å, c = 10.326 Å, β = 109.16 °
Li ×4 at 0.2500 0.7500 0.0000; neighbours 6 O at 2.12–2.16 Å
Li ×4 at 0.2500 0.7500 0.5000; neighbours 6 O at 2.12–2.16 Å
Li ×8 at 0.2582 0.9835 0.2654; neighbours 5 O at 2.02–2.28 Å
Ni ×4 at 0.0000 0.0000 0.5000; neighbours 6 O at 2.07–2.11 Å
Ni ×4 at 0.0000 0.5000 0.0000; neighbours 6 O at 1.89–2.12 Å
Ni ×4 at 0.0000 0.7473 0.7500; neighbours 6 O at 2.06–2.10 Å
Bi ×4 at 0.0000 0.2455 0.7500; neighbours 6 O at 2.07–2.09 Å
O ×8 at 0.1052 0.7301 0.6106; neighbours 3 Ni at 1.89–2.07 Å, 2 Li at 2.02–2.15 Å
O ×8 at 0.1239 0.7504 0.1266; neighbours 1 Bi at 2.07 Å, 3 Li at 2.09–2.15 Å, 2 Ni at 2.11 Å
O ×8 at 0.1201 0.9976 0.8715; neighbours 3 Li at 2.06–2.16 Å, 1 Bi at 2.07 Å, 2 Ni at 2.08 Å
O ×8 at 0.1149 0.5043 0.3792; neighbours 2 Ni at 1.98–2.10 Å, 1 Bi at 2.09 Å, 3 Li at 2.12–2.28 Å
Volume 149.9 Å³ per formula unit, formation energy -1.543 eV/atom

---

Li2Ni2BiO6
Space group C222_1 (No. 20), 44 atoms in the conventional cell
Cell: a = 5.269 Å, b = 9.022 Å, c = 9.960 Å
Li ×4 at 0.3966 0.0000 0.0000; neighbours 4 O at 2.02–2.04 Å
Li ×4 at 0.3987 0.5000 0.0000; neighbours 4 O at 1.95–2.06 Å
Ni ×4 at 0.5000 0.9067 0.2500; neighbours 6 O at 2.04–2.13 Å
Ni ×4 at 0.5000 0.4227 0.7500; neighbours 6 O at 1.89–2.14 Å
Bi ×4 at 0.5000 0.2392 0.2500; neighbours 6 O at 2.09–2.14 Å
O ×8 at 0.1530 0.7696 0.8511; neighbours 2 Ni at 1.89–2.05 Å, 1 Bi at 2.09 Å
O ×8 at 0.6502 0.4258 0.1436; neighbours 2 Ni at 1.90–2.13 Å, 2 Li at 2.04–2.06 Å, 1 Bi at 2.14 Å
O ×8 at 0.3426 0.9308 0.6348; neighbours 2 Li at 1.95–2.02 Å, 2 Ni at 2.04–2.14 Å, 1 Bi at 2.09 Å
Volume 118.4 Å³ per formula unit, formation energy -1.358 eV/atom

---

Li4Ni3BiO8
Space group P2 (No. 3), 32 atoms in the conventional cell
Cell: a = 5.940 Å, b = 5.989 Å, c = 8.390 Å, β = 90.46 °
Li ×1 at 0.5000 0.0053 0.0000; neighbours 6 O at 2.11–2.17 Å
Li ×1 at 0.0000 0.4950 0.5000; neighbours 6 O at 2.11–2.17 Å
Li ×2 at 0.7523 0.2475 0.7499; neighbours 6 O at 2.10–2.35 Å
Li ×2 at 0.2503 0.7496 0.2500; neighbours 6 O at 2.11–2.23 Å
Li ×1 at 0.5000 0.5026 0.0000; neighbours 6 O at 2.11–2.16 Å
Li ×1 at 0.0000 0.9971 0.5000; neighbours 6 O at 2.11–2.16 Å
Ni ×1 at 0.0000 0.9970 0.0000; neighbours 6 O at 2.07–2.09 Å
Ni ×2 at 0.7502 0.7502 0.2501; neighbours 6 O at 1.89–2.11 Å
Ni ×1 at 0.5000 0.5032 0.5000; neighbours 6 O at 2.07–2.09 Å
Ni ×2 at 0.2502 0.2503 0.7500; neighbours 6 O at 2.07–2.10 Å
Bi ×1 at 0.5000 0.0044 0.5000; neighbours 6 O at 2.07–2.09 Å
Bi ×1 at 0.0000 0.4960 0.0000; neighbours 6 O at 2.07–2.09 Å
O ×2 at 0.5315 0.5206 0.2553; neighbours 3 Ni at 1.89–2.07 Å, 3 Li at 2.15–2.35 Å
O ×2 at 0.0310 0.9804 0.7552; neighbours 3 Ni at 1.90–2.08 Å, 3 Li at 2.15–2.30 Å
O ×2 at 0.7557 0.7467 0.0154; neighbours 2 Ni at 1.97–2.09 Å, 1 Bi at 2.09 Å, 3 Li at 2.11–2.23 Å
O ×2 at 0.2574 0.2520 0.5003; neighbours 1 Bi at 2.07 Å, 2 Ni at 2.08 Å, 3 Li at 2.10–2.16 Å
O ×2 at 0.7574 0.2483 0.0004; neighbours 1 Bi at 2.07 Å, 2 Ni at 2.08 Å, 3 Li at 2.10–2.16 Å
O ×2 at 0.2557 0.7536 0.5153; neighbours 2 Ni at 1.97–2.09 Å, 1 Bi at 2.09 Å, 3 Li at 2.11–2.23 Å
O ×2 at 0.4999 0.0013 0.2530; neighbours 1 Bi at 2.07 Å, 3 Li at 2.10–2.12 Å, 2 Ni at 2.10 Å
O ×2 at 0.9999 0.4990 0.7529; neighbours 1 Bi at 2.07 Å, 3 Li at 2.10–2.12 Å, 2 Ni at 2.10 Å
Volume 149.2 Å³ per formula unit, formation energy -1.542 eV/atom

---

# Relaxed crystal structure (±3 kJ/mol per atom)

### LiBiO2
Space group C2/c (No. 15), 32 atoms in the conventional cell
Cell: a = 18.497 Å, b = 5.220 Å, c = 4.871 Å, β = 104.68 °
Li ×8 at 0.7512 0.9995 0.5012; neighbours 4 O at 1.97 Å
Bi ×8 at 0.9109 0.7569 0.4096; neighbours 4 O at 2.03–2.82 Å
O ×8 at 0.7975 0.7464 0.2949; neighbours 4 Li at 1.97 Å, 1 Bi at 2.03 Å
O ×8 at 0.9177 0.1527 0.3456; neighbours 3 Bi at 2.10–2.82 Å
Volume 56.9 Å³ per formula unit, formation energy -612 kJ/mol